# InSnBr3 polymorphs (computed, ±3 kJ/mol)

A) P1, 154.1 Å³ per formula unit, energy above the lowest 0.0 kJ/mol
   In: 6 to 8 Br at 2.91–3.65 Å
   Sn: 6 to 7 Br at 2.67–3.60 Å
   Br: 1 to 3 Sn at 2.67–3.60 Å, 1 to 4 In at 2.91–3.65 Å
B) Cm, 194.5 Å³ per formula unit, energy above the lowest 35.7 kJ/mol
   In: 3 Br at 3.16 Å
   Sn: 6 Br at 2.80–3.03 Å
   Br: 2 Sn at 2.80–3.03 Å, 1 In at 3.16 Å
C) R3c, 168.6 Å³ per formula unit, energy above the lowest 14.9 kJ/mol
   In: 6 Br at 3.27–3.34 Å
   Sn: 6 Br at 2.74–3.24 Å
   Br: 2 Sn at 2.74–3.24 Å, 2 In at 3.27–3.34 Å

---

# InSnCl3 polymorphs (±7 meV/atom)

1) P1, 137.3 Å³ per formula unit, relative energy 0 meV/atom; a = 11.390 Å, b = 11.391 Å, c = 11.483 Å, α = 117.7 °, β = 117.6 °, γ = 93.0 °
   In: 4 to 7 Cl at 2.83–3.41 Å
   Sn: 4 to 7 Cl at 2.52–3.39 Å
   Cl: 1 to 3 Sn at 2.52–3.39 Å, 0 to 3 In at 2.83–3.41 Å
2) R-3, 153.8 Å³ per formula unit, relative energy 20 meV/atom; a = 8.133 Å, c = 16.107 Å
   In: 6 Cl at 3.07–3.16 Å
   Sn: 6 Cl at 2.58–3.25 Å
   Cl: 2 Sn at 2.58–3.25 Å, 2 In at 3.07–3.16 Å
3) Cm, 162.8 Å³ per formula unit, relative energy 53 meV/atom; a = 7.291 Å, b = 8.350 Å, c = 5.548 Å, β = 105.4 °
   In: 3 Cl at 2.93 Å
   Sn: 6 Cl at 2.58–3.07 Å
   Cl: 2 Sn at 2.58–3.07 Å, 1 In at 2.93 Å

---

# InTa3O9 polymorphs (±8 kJ/mol)

1) Pnma, 145.0 Å³ per formula unit, energy above the lowest 39.5 kJ/mol
   Ta: 6 to 7 O at 1.90–2.20 Å
   In: 9 O at 2.22–2.61 Å
   O: 2 to 3 Ta at 1.90–2.20 Å, 0 to 2 In at 2.22–2.61 Å

2) P2_1, 154.4 Å³ per formula unit, energy above the lowest 0.0 kJ/mol
   Ta: 6 O at 1.83–2.17 Å
   In: 8 O at 2.16–2.54 Å
   O: 2 Ta at 1.83–2.17 Å, 0 to 2 In at 2.16–2.54 Å